# Bond lengths by coordination number (calculated)

Tc–I: neighbours 6; average length, median 2.72 Å; average length, middle 80% 2.68–2.73 Å; crystals 6; example TcI4.

* * *

bond	neighbours	average length, median (Å)	average length, middle 80% (Å)	crystals	example
Ti–I	6	2.88	2.75–2.90	7	TiI2

* * *

bond      neighbours  average length, median (Å)  average length, middle 80% (Å)  crystals  example
Tl(I)–Cl  6           3.00                        2.95–3.28                       16        K2TlGaCl6
Tl(I)–Cl  8           3.28                        3.25–3.36                       4         TlMgCl3

* * *

bond,neighbours,"average length, median (Å)","average length, middle 80% (Å)",crystals,example
Tl(I)–I,6,3.24,3.20–3.27,11,Rb2TlAlI6
Tl(I)–I,8,3.61,3.56–3.64,8,TlAgI2